# Crystal structures (computed, from a machine-learned potential, ±0.05 eV/atom)

### ErNi4Au
Space group F-43m (No. 216), 24 atoms in the conventional cell
Cell: a = 6.893 Å
Er ×4 at 0.2500 0.7500 0.7500
Ni ×16 at 0.1257 0.8743 0.1257
Au ×4 at 0.5000 0.0000 0.0000
Volume 81.9 Å³ per formula unit, formation energy -0.405 eV/atom
Same arrangement of atoms: SmDyFe4, NdHoAl4, ZrTiCr4, ErPdCu4

### ErAuPb
Space group F-43m (No. 216), 12 atoms in the conventional cell
Cell: a = 6.659 Å
Er ×4 at 0.5000 0.0000 0.0000
Pb ×4 at 0.0000 0.0000 0.0000
Au ×4 at 0.7500 0.2500 0.2500
Volume 73.8 Å³ per formula unit, formation energy -0.762 eV/atom
Same arrangement of atoms: TmAuSn, ThNiSn, HoAuSn, ZrCuB

### Er2PtAu
Space group Pmc2_1 (No. 26), 8 atoms in the conventional cell
Cell: a = 4.546 Å, b = 5.551 Å, c = 6.893 Å
Er ×2 at 0.0000 0.5972 0.6838
Er ×2 at 0.5000 0.8847 0.3190
Pt ×2 at 0.5000 0.3999 0.4579
Au ×2 at 0.0000 0.0925 0.5393
Volume 87.0 Å³ per formula unit, formation energy -1.068 eV/atom

### Er2RuAu
Space group Fm-3m (No. 225), 16 atoms in the conventional cell
Cell: a = 6.856 Å
Er ×8 at 0.2500 0.2500 0.7500
Ru ×4 at 0.0000 0.5000 0.5000
Au ×4 at 0.0000 0.0000 0.5000
Volume 80.6 Å³ per formula unit, formation energy -0.602 eV/atom
Same arrangement of atoms: Rh2NiGa, Er2PdPt, Lu2OsCu, Li2MgGe

### ErAu2Si2
Space group I4/mmm (No. 139), 10 atoms in the conventional cell
Cell: a = 4.198 Å, c = 10.101 Å
Er ×2 at 0.5000 0.5000 0.5000
Si ×4 at 0.5000 0.5000 0.1122
Au ×4 at 0.0000 0.5000 0.2500
Volume 89.0 Å³ per formula unit, formation energy -0.519 eV/atom
Same arrangement of atoms: ThAu2Ge2, CaZn2Ge2, SmAu2Si2, YbCu2Si2

### Er2Au2Sn
Space group P4_2/mnm (No. 136), 20 atoms in the conventional cell
Cell: a = 7.742 Å, c = 7.360 Å
Er ×4 at 0.6866 0.6866 0.0000
Er ×4 at 0.8449 0.1551 0.0000
Sn ×4 at 0.5000 0.0000 0.7500
Au ×8 at 0.6274 0.3726 0.7824
Volume 110.3 Å³ per formula unit, formation energy -0.880 eV/atom
Same arrangement of atoms: Y2Au2Sn, U2Pt2Sn, U2Pt2In, Tm2Au2Sn